## Lowest-energy products of mixtures of solids, 0 K (calculated)

Cs2S + CaS: no products of lower energy found

3 PdCl2 + 2 V -> 3 Pd + 2 VCl3
Formation energies (eV): PdCl2 -1.87; V 0.00; Pd 0.00; VCl3 -6.12.
ΔE = 3×(0.00) + 2×(-6.12) − 3×(-1.87) − 2×(0.00) = -6.63 ± 0.2 eV

* * *

Lu2Te3 + Zr: no products of lower energy found
SrSe + La2Se3 = SrLa2Se4   -0.16 ± 0.2 eV

* * *

5 CoF2 + 2 Nb ⟶ 5 Co + 2 NbF5
Formation energies (kJ/mol): CoF2 -673.1; Nb 0.0; Co 0.0; NbF5 -1829.9.
ΔE = 5×(0.0) + 2×(-1829.9) − 5×(-673.1) − 2×(0.0) ≈ -294 ± 30 kJ/mol

TiO2 + Fe: no products of lower energy found